# Crystal structures (calculated, from a machine-learned potential, ±0.03 eV/atom)

### SmBO3
Space group P-1 (No. 2), 20 atoms in the conventional cell
Cell: a = 6.219 Å, b = 6.462 Å, c = 6.471 Å, α = 93.45 °, β = 107.81 °, γ = 107.39 °
Sm ×2 at 0.4393 0.7178 0.8115; neighbours 8 O at 2.27–2.59 Å
Sm ×2 at 0.9425 0.1560 0.7302; neighbours 9 O at 2.27–3.20 Å
B ×2 at 0.0220 0.2852 0.2419; neighbours 3 O at 1.35–1.40 Å
B ×2 at 0.5088 0.2287 0.7243; neighbours 3 O at 1.35–1.40 Å
O ×2 at 0.5465 0.2354 0.5299; neighbours 1 B at 1.35 Å, 3 Sm at 2.27–3.20 Å
O ×2 at 0.0894 0.8644 0.6449; neighbours 1 B at 1.40 Å, 3 Sm at 2.37–2.59 Å
O ×2 at 0.9673 0.4728 0.2293; neighbours 1 B at 1.35 Å, 2 Sm at 2.27–2.38 Å
O ×2 at 0.1501 0.2156 0.1296; neighbours 1 B at 1.38 Å, 3 Sm at 2.36–2.58 Å
O ×2 at 0.6232 0.6657 0.2015; neighbours 1 B at 1.38 Å, 3 Sm at 2.38–2.52 Å
O ×2 at 0.6248 0.1156 0.8724; neighbours 1 B at 1.40 Å, 3 Sm at 2.38–2.45 Å
Volume 58.3 Å³ per formula unit, formation energy -3.393 eV/atom

---

### Sm3B5O12
Space group Pnma (No. 62), 80 atoms in the conventional cell
Cell: a = 6.375 Å, b = 7.969 Å, c = 17.385 Å
Sm ×8 at 0.0414 0.0209 0.8998; neighbours 8 O at 2.19–3.10 Å
Sm ×4 at 0.9700 0.7500 0.3020; neighbours 10 O at 2.28–3.07 Å
B ×4 at 0.0916 0.2500 0.3837; neighbours 4 O at 1.36–1.52 Å
B ×8 at 0.1352 0.1005 0.2571; neighbours 3 O at 1.34–1.40 Å
B ×4 at 0.1694 0.2500 0.5238; neighbours 3 O at 1.35–1.41 Å
B ×4 at 0.2066 0.7500 0.5217; neighbours 4 O at 1.45–1.52 Å
O ×4 at 0.0374 0.7500 0.4597; neighbours 2 B at 1.35–1.52 Å, 1 Sm at 2.78 Å
O ×8 at 0.1533 0.0984 0.3355; neighbours 2 B at 1.37–1.52 Å, 2 Sm at 2.44–3.07 Å
O ×4 at 0.0774 0.2500 0.2206; neighbours 2 B at 1.40 Å, 2 Sm at 3.10 Å
O ×4 at 0.1164 0.7500 0.5982; neighbours 2 B at 1.36–1.45 Å
O ×8 at 0.1618 0.5408 0.2165; neighbours 1 B at 1.34 Å, 3 Sm at 2.41–2.60 Å
O ×4 at 0.1799 0.2500 0.8275; neighbours 4 Sm at 2.28–2.45 Å
O ×8 at 0.1694 0.0995 0.0112; neighbours 1 B at 1.45 Å, 2 Sm at 2.19–2.26 Å
O ×4 at 0.1983 0.7500 0.0857; neighbours 1 B at 1.37 Å, 3 Sm at 2.39–2.61 Å
O ×4 at 0.2440 0.2500 0.4477; neighbours 2 B at 1.41–1.48 Å, 2 Sm at 2.69 Å
Volume 220.8 Å³ per formula unit, formation energy -3.160 eV/atom

---

### SmBO3
Space group P2_12_12_1 (No. 19), 20 atoms in the conventional cell
Cell: a = 4.377 Å, b = 6.652 Å, c = 8.518 Å
Sm ×4 at 0.2066 0.4912 0.5127; neighbours 7 O at 2.32–2.59 Å
B ×4 at 0.2202 0.8677 0.7480; neighbours 3 O at 1.37–1.40 Å
O ×4 at 0.3800 0.7940 0.6220; neighbours 1 B at 1.37 Å, 2 Sm at 2.32–2.35 Å
O ×4 at 0.3142 0.8406 0.9033; neighbours 1 B at 1.40 Å, 3 Sm at 2.40–2.59 Å
O ×4 at 0.4582 0.5236 0.2732; neighbours 1 B at 1.37 Å, 2 Sm at 2.33 Å
Volume 62.0 Å³ per formula unit, formation energy -3.368 eV/atom